# Crystal structures (computed, ±0.05 eV/atom)

Sc11Ga10
Space group I4/mmm (No. 139), 84 atoms in the conventional cell
Cell: a = 10.386 Å, c = 15.232 Å
Sc ×4 at 0.0000 0.0000 0.1684
Sc ×8 at 0.8214 0.8214 0.5000
Sc ×16 at 0.0000 0.3279 0.1044
Sc ×16 at 0.0000 0.2460 0.3149
Ga ×16 at 0.2055 0.2055 0.1764
Ga ×4 at 0.0000 0.0000 0.3993
Ga ×8 at 0.1255 0.1255 0.0000
Ga ×4 at 0.0000 0.5000 0.2500
Ga ×8 at 0.1332 0.5000 0.0000
Volume 410.8 Å³ per formula unit, formation energy -0.627 eV/atom

ScGa
Space group Cmcm (No. 63), 8 atoms in the conventional cell
Cell: a = 4.024 Å, b = 10.161 Å, c = 3.879 Å
Sc ×4 at 0.0000 0.3609 0.7500
Ga ×4 at 0.0000 0.0812 0.7500
Volume 39.6 Å³ per formula unit, formation energy -0.646 eV/atom

ScGa2
Space group Cmmm (No. 65), 12 atoms in the conventional cell
Cell: a = 4.075 Å, b = 12.558 Å, c = 4.122 Å
Sc ×4 at 0.0000 0.3467 0.0000
Ga ×4 at 0.5000 0.3234 0.5000
Ga ×2 at 0.5000 0.0000 0.5000
Ga ×2 at 0.5000 0.5000 0.0000
Volume 52.7 Å³ per formula unit, formation energy -0.585 eV/atom

# Crystal structure (±5 kJ/mol per atom)

Sc2TcGa
Space group Fm-3m (No. 225), 16 atoms in the conventional cell
Cell: a = 6.546 Å
Sc ×8 at 0.2500 0.7500 0.7500
Ga ×4 at 0.0000 0.0000 0.5000
Tc ×4 at 0.0000 0.0000 0.0000
Volume 70.1 Å³ per formula unit, formation energy -169 kJ/mol